Relaxed crystal structures (computed, machine-learned potential, ±0.05 eV per atom)

### Eu2Si
Space group Pnma (No. 62), 12 atoms in the conventional cell
Cell: a = 7.728 Å, b = 5.024 Å, c = 9.345 Å
Eu ×4 at 0.5178 0.2500 0.8197; neighbours 5 Si at 3.18–3.70 Å, 10 Eu at 3.63–4.21 Å
Eu ×4 at 0.6564 0.2500 0.4212; neighbours 4 Si at 3.08–3.15 Å, 8 Eu at 3.63–3.87 Å
Si ×4 at 0.7502 0.2500 0.1009; neighbours 9 Eu at 3.08–3.70 Å
Volume 90.7 Å³ per formula unit, formation energy −1.40 eV per formula unit

### LiMnP3O9
Space group P2_12_12_1 (No. 19), 56 atoms in the conventional cell
Cell: a = 5.642 Å, b = 9.984 Å, c = 11.248 Å
Li ×4 at 0.5618 0.5733 0.8643; neighbours 5 O at 1.99–2.41 Å
Mn ×4 at 0.0776 0.5996 0.1247; neighbours 5 O at 2.07–2.21 Å
P ×4 at 0.8546 0.5999 0.6160; neighbours 4 O at 1.47–1.62 Å
P ×4 at 0.3550 0.6118 0.3820; neighbours 4 O at 1.47–1.61 Å
P ×4 at 0.0791 0.7452 0.8008; neighbours 4 O at 1.49–1.60 Å
O ×4 at 0.9344 0.5000 0.5290; neighbours 1 P at 1.47 Å, 1 Li at 1.99 Å
O ×4 at 0.6340 0.5735 0.6851; neighbours 1 P at 1.49 Å, 1 Li at 2.06 Å, 1 Mn at 2.21 Å
O ×4 at 0.4284 0.5082 0.4673; neighbours 1 P at 1.47 Å, 1 Mn at 2.07 Å
O ×4 at 0.0683 0.6224 0.7096; neighbours 2 P at 1.60–1.62 Å
O ×4 at 0.1367 0.5877 0.3109; neighbours 1 P at 1.49 Å, 1 Li at 2.05 Å, 1 Mn at 2.12 Å
O ×4 at 0.5731 0.6332 0.2922; neighbours 2 P at 1.60 Å
O ×4 at 0.3163 0.7436 0.8582; neighbours 1 P at 1.49 Å, 1 Mn at 2.16 Å, 1 Li at 2.19 Å
O ×4 at 0.8564 0.7480 0.8725; neighbours 1 P at 1.49 Å, 1 Mn at 2.19 Å, 1 Li at 2.41 Å
O ×4 at 0.8409 0.7454 0.5545; neighbours 2 P at 1.60 Å
Volume 158.4 Å³ per formula unit, formation energy −34.60 eV per formula unit

### Li3CuF6
Space group C2/c (No. 15), 120 atoms in the conventional cell
Cell: a = 14.117 Å, b = 8.441 Å, c = 9.824 Å, β = 94.99 °
Li ×8 at 0.2981 0.6417 0.0674; neighbours 4 F at 1.81–1.87 Å
Li ×8 at 0.1435 0.8501 0.2680; neighbours 6 F at 1.87–2.36 Å
Li ×8 at 0.1677 0.7020 0.5506; neighbours 6 F at 1.89–2.28 Å
Li ×8 at 0.0208 0.6529 0.0369; neighbours 5 F at 1.82–2.12 Å
Li ×4 at 0.0000 0.8152 0.7500; neighbours 6 F at 1.95–2.04 Å
Cu ×4 at 0.0000 0.0000 0.5000; neighbours 6 F at 1.86–1.88 Å
Cu ×8 at 0.1629 0.4971 0.2946; neighbours 6 F at 1.86–1.89 Å
F ×8 at 0.4268 0.5060 0.3333; neighbours 1 Cu at 1.86 Å, 2 Li at 1.88–2.04 Å
F ×8 at 0.2318 0.6611 0.3860; neighbours 1 Cu at 1.88 Å, 3 Li at 1.89–2.28 Å
F ×8 at 0.2401 0.6558 0.8897; neighbours 3 Li at 1.85–2.36 Å, 1 Cu at 1.88 Å
F ×8 at 0.2494 0.4789 0.1589; neighbours 3 Li at 1.81–2.14 Å, 1 Cu at 1.89 Å
F ×8 at 0.0768 0.8384 0.4370; neighbours 1 Cu at 1.88 Å, 3 Li at 1.98–2.12 Å
F ×8 at 0.0982 0.6569 0.1954; neighbours 2 Li at 1.82–1.87 Å, 1 Cu at 1.86 Å
F ×8 at 0.0725 0.8354 0.9347; neighbours 3 Li at 1.84–2.01 Å, 1 Cu at 1.87 Å
F ×8 at 0.0926 0.6599 0.6973; neighbours 1 Cu at 1.87 Å, 2 Li at 1.90–1.95 Å
F ×8 at 0.0817 0.5086 0.4355; neighbours 1 Cu at 1.87 Å, 3 Li at 1.93–2.28 Å
Volume 97.2 Å³ per formula unit, formation energy −25.22 eV per formula unit

### Ag2ZnO4
Space group P1 (No. 1), 42 atoms in the conventional cell
Cell: a = 6.118 Å, b = 6.133 Å, c = 15.263 Å, α = 84.61 °, β = 84.18 °, γ = 62.53 °
Zn ×1 at 0.7199 0.1120 0.0465; neighbours 4 O at 1.97–2.07 Å
Zn ×1 at 0.3304 0.7944 0.3307; neighbours 6 O at 2.01–2.30 Å
Zn ×1 at 0.7015 0.5877 0.1708; neighbours 6 O at 2.04–2.17 Å
Zn ×1 at 0.6763 0.2081 0.6672; neighbours 5 O at 2.02–2.16 Å
Zn ×1 at 0.9931 0.0020 0.4990; neighbours 6 O at 2.09–2.20 Å
Zn ×1 at 0.3145 0.3983 0.8263; neighbours 5 O at 2.05–2.13 Å
Ag ×1 at 0.2056 0.5884 0.1701; neighbours 6 O at 2.01–2.10 Å
Ag ×1 at 0.9997 0.4725 0.3804; neighbours 4 O at 1.96–2.25 Å
Ag ×1 at 0.9999 0.5011 0.9965; neighbours 6 O at 1.99–2.57 Å
Ag ×1 at 0.2021 0.0957 0.1578; neighbours 6 O at 1.97–2.48 Å
Ag ×1 at 0.4828 0.0199 0.5018; neighbours 6 O at 2.03–2.51 Å
Ag ×1 at 0.3627 0.8966 0.7003; neighbours 5 O at 2.04–2.38 Å
Ag ×1 at 0.4926 0.5135 0.5001; neighbours 4 O at 2.00–2.03 Å
Ag ×1 at 0.8022 0.3992 0.8268; neighbours 6 O at 1.96–2.69 Å
Ag ×1 at 0.6118 0.1028 0.3070; neighbours 6 O at 2.02–2.74 Å
Ag ×1 at 0.8152 0.8897 0.8350; neighbours 6 O at 1.97–2.07 Å
Ag ×1 at 0.9442 0.5495 0.6329; neighbours 4 O at 2.00–2.13 Å
Ag ×1 at 0.3028 0.9087 0.9686; neighbours 4 O at 2.13–2.38 Å
O ×1 at 0.9054 0.7458 0.0903; neighbours 2 Ag at 2.02–2.09 Å, 2 Zn at 2.07–2.14 Å
O ×1 at 0.9972 0.4409 0.2473; neighbours 1 Zn at 2.04 Å, 3 Ag at 2.06–2.38 Å
O ×1 at 0.9008 0.2833 0.0854; neighbours 2 Zn at 2.00–2.17 Å, 2 Ag at 2.04–2.06 Å
O ×1 at 0.3642 0.2889 0.0960; neighbours 3 Ag at 1.99–2.57 Å, 1 Zn at 2.03 Å
O ×1 at 0.2225 0.1077 0.4140; neighbours 3 Ag at 2.03–2.74 Å, 2 Zn at 2.09–2.21 Å
O ×1 at 0.0594 0.8989 0.2363; neighbours 3 Ag at 2.01–2.59 Å, 1 Zn at 2.14 Å
O ×1 at 0.3257 0.8181 0.5686; neighbours 3 Ag at 2.00–2.17 Å, 1 Zn at 2.15 Å
O ×1 at 0.4912 0.9251 0.2288; neighbours 2 Ag at 1.97–2.08 Å, 2 Zn at 2.05–2.09 Å
O ×1 at 0.1833 0.6707 0.4354; neighbours 2 Ag at 2.00–2.25 Å, 2 Zn at 2.01–2.09 Å
O ×1 at 0.4215 0.6935 0.0882; neighbours 3 Ag at 2.01–2.48 Å, 1 Zn at 2.05 Å
O ×1 at 0.6883 0.7775 0.3739; neighbours 3 Ag at 1.96–2.43 Å, 1 Zn at 2.30 Å
O ×1 at 0.4856 0.4579 0.2534; neighbours 2 Ag at 2.04–2.06 Å, 2 Zn at 2.10–2.23 Å
O ×1 at 0.5253 0.5260 0.7458; neighbours 2 Ag at 2.01–2.10 Å, 2 Zn at 2.05–2.16 Å
O ×1 at 0.2584 0.2365 0.6389; neighbours 3 Ag at 2.00–2.51 Å
O ×1 at 0.8104 0.3554 0.5627; neighbours 2 Ag at 2.02–2.13 Å, 2 Zn at 2.04–2.20 Å
O ×1 at 0.5209 0.0719 0.7662; neighbours 2 Ag at 1.97–2.11 Å, 2 Zn at 2.02–2.05 Å
O ×1 at 0.6145 0.1428 0.9260; neighbours 1 Zn at 1.97 Å, 2 Ag at 2.04–2.64 Å
O ×1 at 0.6587 0.2033 0.4313; neighbours 3 Ag at 2.03–2.13 Å, 1 Zn at 2.15 Å
O ×1 at 0.9485 0.0956 0.7606; neighbours 3 Ag at 1.98–2.38 Å, 1 Zn at 2.13 Å
O ×1 at 0.7525 0.9194 0.5861; neighbours 2 Ag at 2.03–2.11 Å, 2 Zn at 2.09 Å
O ×1 at 0.6541 0.6961 0.8943; neighbours 4 Ag at 1.96–2.52 Å
O ×1 at 0.1117 0.6990 0.9088; neighbours 3 Ag at 2.00–2.38 Å, 1 Zn at 2.13 Å
O ×1 at 0.0391 0.6429 0.7424; neighbours 3 Ag at 2.03–2.69 Å, 1 Zn at 2.11 Å
O ×1 at 0.0938 0.2676 0.9012; neighbours 3 Ag at 1.99–2.19 Å, 1 Zn at 2.07 Å
Volume 84.1 Å³ per formula unit, formation energy −2.19 eV per formula unit

### Rb2CuScF6
Space group Fm-3m (No. 225), 40 atoms in the conventional cell
Cell: a = 8.501 Å
Rb ×8 at 0.2500 0.7500 0.7500; neighbours 12 F at 3.01 Å
Sc ×4 at 0.0000 0.5000 0.5000; neighbours 6 F at 2.01 Å
Cu ×4 at 0.0000 0.5000 0.0000; neighbours 6 F at 2.24 Å
F ×24 at 0.5000 0.5000 0.2360; neighbours 1 Sc at 2.01 Å, 1 Cu at 2.24 Å, 4 Rb at 3.01 Å
Volume 153.6 Å³ per formula unit, formation energy −32.08 eV per formula unit
Same arrangement of atoms: Rb2AgPrF6, Rb2CuPrF6, Pb2InNbO6, Ba2FeMoO6

### Li4CoMn3O8
Space group P-1 (No. 2), 16 atoms in the conventional cell
Cell: a = 5.002 Å, b = 5.239 Å, c = 5.600 Å, α = 89.98 °, β = 73.65 °, γ = 84.67 °
Li ×2 at 0.4889 0.7857 0.1289; neighbours 5 O at 2.01–2.12 Å
Li ×2 at 0.5043 0.2426 0.3746; neighbours 6 O at 2.06–2.22 Å
Mn ×1 at 0.0000 0.0000 0.5000; neighbours 6 O at 1.92–2.23 Å
Mn ×2 at 0.0003 0.4997 0.7491; neighbours 6 O at 1.91–2.22 Å, 2 Mn at 2.79–2.81 Å
Co ×1 at 0.0000 0.0000 0.0000; neighbours 6 O at 1.92–1.97 Å
O ×2 at 0.2336 0.1139 0.1909; neighbours 1 Co at 1.92 Å, 2 Mn at 1.93–2.22 Å, 3 Li at 2.01–2.07 Å
O ×2 at 0.2049 0.6557 0.9489; neighbours 2 Mn at 1.94 Å, 1 Co at 1.97 Å, 2 Li at 2.08–2.12 Å
O ×2 at 0.2347 0.6109 0.4398; neighbours 3 Mn at 1.91–2.23 Å, 3 Li at 2.08–2.22 Å
O ×2 at 0.2337 0.1120 0.6912; neighbours 1 Co at 1.92 Å, 2 Mn at 1.92–2.22 Å, 3 Li at 2.04–2.14 Å
Volume 140.1 Å³ per formula unit, formation energy −33.08 eV per formula unit